Crystal structures (computed, machine-learned potential, ±5 kJ/mol per atom)

### Cd5N2O16
Space group P-1 (No. 2), 23 atoms in the conventional cell
Cell: a = 5.455 Å, b = 6.306 Å, c = 9.169 Å, α = 73.40 °, β = 76.33 °, γ = 78.33 °
Cd ×1 at 0.0000 0.0000 0.0000
Cd ×2 at 0.4577 0.2763 0.8966
Cd ×2 at 0.9141 0.7979 0.7047
N ×2 at 0.1985 0.2311 0.6174
O ×2 at 0.4405 0.3938 0.2552
O ×2 at 0.0144 0.4636 0.8687
O ×2 at 0.1765 0.5969 0.0144
O ×2 at 0.2732 0.0410 0.1082
O ×2 at 0.0799 0.1315 0.5567
O ×2 at 0.2293 0.4236 0.5601
O ×2 at 0.2791 0.1173 0.7387
O ×2 at 0.3926 0.7357 0.6607
Volume 290.6 Å³ per formula unit, formation energy -1076 kJ/mol

### Mo2P3O13
Space group P-1 (No. 2), 36 atoms in the conventional cell
Cell: a = 6.323 Å, b = 7.388 Å, c = 11.248 Å, α = 76.76 °, β = 86.38 °, γ = 78.02 °
Mo ×2 at 0.1946 0.2093 0.0962
Mo ×2 at 0.7507 0.8063 0.4053
P ×2 at 0.2736 0.9396 0.8888
P ×2 at 0.7456 0.2047 0.6642
P ×2 at 0.8842 0.5354 0.6820
O ×2 at 0.8186 0.6245 0.0324
O ×2 at 0.4958 0.8097 0.8843
O ×2 at 0.1114 0.4598 0.6482
O ×2 at 0.2330 0.1086 0.7839
O ×2 at 0.8934 0.1881 0.1019
O ×2 at 0.8704 0.6296 0.7925
O ×2 at 0.2604 0.0029 0.0108
O ×2 at 0.2375 0.9800 0.2448
O ×2 at 0.3294 0.9703 0.5832
O ×2 at 0.7476 0.6698 0.5812
O ×2 at 0.9316 0.2033 0.5724
O ×2 at 0.5310 0.2706 0.6017
O ×2 at 0.7640 0.3644 0.7368
Volume 250.1 Å³ per formula unit, formation energy -3864 kJ/mol

### SrCr2N2
Space group P-3m1 (No. 164), 5 atoms in the conventional cell
Cell: a = 3.359 Å, c = 6.339 Å
Sr ×1 at 0.0000 0.0000 0.0000
Cr ×2 at 0.6667 0.3333 0.6115
N ×2 at 0.6667 0.3333 0.2960
Volume 61.9 Å³ per formula unit, formation energy -195 kJ/mol

### Mg2OsS6
Space group P-1 (No. 2), 9 atoms in the conventional cell
Cell: a = 5.426 Å, b = 5.589 Å, c = 6.327 Å, α = 112.29 °, β = 105.08 °, γ = 90.06 °
Mg ×2 at 0.2586 0.7184 0.4932
Os ×1 at 0.0000 0.0000 0.0000
S ×2 at 0.8427 0.3647 0.9429
S ×2 at 0.7832 0.7568 0.5747
S ×2 at 0.6359 0.9237 0.0945
Volume 170.3 Å³ per formula unit, formation energy -584 kJ/mol

### Ho3Pb
Space group I4/mmm (No. 139), 8 atoms in the conventional cell
Cell: a = 4.596 Å, c = 10.350 Å
Ho ×4 at 0.5000 0.0000 0.7500
Ho ×2 at 0.5000 0.5000 0.0000
Pb ×2 at 0.5000 0.5000 0.5000
Volume 109.3 Å³ per formula unit, formation energy -147 kJ/mol

### Rb8In11
Space group R-3c (No. 167), 114 atoms in the conventional cell
Cell: a = 10.129 Å, c = 51.586 Å
Rb ×36 at 0.7014 0.9678 0.1451
Rb ×12 at 0.3333 0.6667 0.0864
In ×12 at 0.6667 0.3333 0.1327
In ×36 at 0.3864 0.0457 0.1132
In ×18 at 0.6667 0.1324 0.0833
Volume 764.0 Å³ per formula unit, formation energy -303 kJ/mol